# Crystal structures (computed, from a machine-learned potential, ±0.7 kcal/mol per atom)

### SiO2
Space group C2/m (No. 12), 72 atoms in the conventional cell
Cell: a = 14.026 Å, b = 13.605 Å, c = 7.407 Å, β = 102.49 °
Si ×8 at 0.8888 0.2763 0.9179
Si ×8 at 0.7712 0.3879 0.1564
Si ×8 at 0.9003 0.3868 0.5517
O ×4 at 0.0000 0.2463 0.0000
O ×8 at 0.8560 0.3569 0.0517
O ×8 at 0.1768 0.8205 0.0894
O ×4 at 0.2592 0.5000 0.8931
O ×4 at 0.0000 0.6509 0.5000
O ×4 at 0.9131 0.5000 0.6173
O ×8 at 0.8112 0.6235 0.3757
O ×8 at 0.8759 0.6793 0.7139
Volume 57.5 Å³ per formula unit, formation energy -218 kcal/mol

### SiO2
Space group P-6m2 (No. 187), 54 atoms in the conventional cell
Cell: a = 13.010 Å, c = 7.546 Å
Si ×12 at 0.6667 0.5705 0.7042
Si ×6 at 0.7583 0.7572 0.0000
O ×6 at 0.7670 0.5341 0.7357
O ×6 at 0.5403 0.4597 0.7573
O ×12 at 0.6929 0.6821 0.8252
O ×6 at 0.6666 0.6057 0.5000
O ×3 at 0.8949 0.7898 0.0000
O ×3 at 0.7517 0.8758 0.0000
Volume 61.4 Å³ per formula unit, formation energy -218 kcal/mol


SiO2
Space group P2_1/m (No. 11), 96 atoms in the conventional cell
Cell: a = 14.888 Å, b = 8.408 Å, c = 14.916 Å, β = 100.70 °
Si ×4 at 0.2577 0.0649 0.2459; neighbours 4 O at 1.60 Å
Si ×4 at 0.6097 0.4316 0.8771; neighbours 4 O at 1.60 Å
Si ×4 at 0.3691 0.9391 0.4221; neighbours 4 O at 1.60 Å
Si ×4 at 0.0853 0.5632 0.1321; neighbours 4 O at 1.60 Å
Si ×4 at 0.5827 0.0696 0.1971; neighbours 4 O at 1.60 Å
Si ×4 at 0.8921 0.4392 0.0708; neighbours 4 O at 1.60 Å
Si ×4 at 0.5673 0.9366 0.3850; neighbours 4 O at 1.60 Å
Si ×4 at 0.3005 0.0670 0.9324; neighbours 4 O at 1.60 Å
O ×4 at 0.8890 0.4842 0.9651; neighbours 2 Si at 1.61 Å
O ×4 at 0.6318 0.5192 0.4803; neighbours 2 Si at 1.60 Å
O ×4 at 0.4628 0.5160 0.3881; neighbours 2 Si at 1.61 Å
O ×4 at 0.9807 0.9823 0.1327; neighbours 2 Si at 1.60 Å
O ×4 at 0.5238 0.5469 0.8465; neighbours 2 Si at 1.60 Å
O ×4 at 0.1969 0.4898 0.8976; neighbours 2 Si at 1.60 Å
O ×2 at 0.5757 0.2500 0.8633; neighbours 2 Si at 1.61 Å
O ×4 at 0.2845 0.0079 0.3503; neighbours 2 Si at 1.60 Å
O ×4 at 0.5998 0.4656 0.3047; neighbours 2 Si at 1.60 Å
O ×4 at 0.6857 0.0371 0.8157; neighbours 2 Si at 1.60 Å
O ×4 at 0.6441 0.9514 0.1494; neighbours 2 Si at 1.60 Å
O ×2 at 0.7190 0.7500 0.7625; neighbours 2 Si at 1.60 Å
O ×2 at 0.8960 0.2500 0.0831; neighbours 2 Si at 1.60 Å
O ×4 at 0.8497 0.9654 0.7891; neighbours 2 Si at 1.60 Å
O ×2 at 0.6391 0.2500 0.5695; neighbours 2 Si at 1.60 Å
O ×2 at 0.6977 0.7500 0.0361; neighbours 2 Si at 1.61 Å
O ×2 at 0.8994 0.2500 0.8501; neighbours 2 Si at 1.60 Å
O ×2 at 0.5738 0.7500 0.3652; neighbours 2 Si at 1.60 Å
O ×2 at 0.3888 0.7500 0.8193; neighbours 2 Si at 1.61 Å
O ×4 at 0.6530 0.0407 0.9826; neighbours 2 Si at 1.60 Å
Volume 57.3 Å³ per formula unit, formation energy −219 kcal/mol

---

SiO2
Space group Pccn (No. 56), 24 atoms in the conventional cell
Cell: a = 4.690 Å, b = 8.038 Å, c = 8.547 Å
Si ×8 at 0.6408 0.5629 0.6593; neighbours 4 O at 1.60–1.61 Å
O ×8 at 0.0939 0.5562 0.2973; neighbours 2 Si at 1.61 Å
O ×4 at 0.7500 0.7500 0.1398; neighbours 2 Si at 1.60 Å
O ×4 at 0.5000 0.0000 0.0000; neighbours 2 Si at 1.60 Å
Volume 40.3 Å³ per formula unit, formation energy −219 kcal/mol